## Crystal structure (computed, ±0.03 eV per atom)

### Ba2P2O7
Space group Pnma (No. 62), 44 atoms in the conventional cell
Cell: a = 9.250 Å, b = 5.579 Å, c = 13.781 Å
Ba ×4 at 0.8624 0.2500 0.5828
Ba ×4 at 0.8412 0.2500 0.2546
P ×4 at 0.2192 0.2500 0.5427
P ×4 at 0.4538 0.2500 0.6851
O ×8 at 0.1444 0.4742 0.5807
O ×4 at 0.2265 0.2500 0.4327
O ×4 at 0.3837 0.2500 0.5782
O ×8 at 0.4044 0.4750 0.7377
O ×4 at 0.6151 0.2500 0.6688
Volume 177.8 Å³ per formula unit, formation energy -34.63 eV per formula unit